Relaxed crystal structures (calculated, from a machine-learned potential, ±0.03 eV per atom)

CuCrZrS4
Space group P1 (No. 1), 28 atoms in the conventional cell
Cell: a = 6.683 Å, b = 7.330 Å, c = 10.732 Å, α = 90.33 °, β = 92.69 °, γ = 96.96 °
Zr ×1 at 0.3298 0.9803 0.2929; neighbours 7 S at 2.49–2.96 Å
Zr ×1 at 0.6676 0.5316 0.7944; neighbours 7 S at 2.43–2.89 Å
Zr ×1 at 0.2759 0.9967 0.9717; neighbours 6 S at 2.37–2.66 Å
Zr ×1 at 0.7346 0.5308 0.4669; neighbours 6 S at 2.43–2.62 Å
Cr ×1 at 0.1559 0.4569 0.7250; neighbours 5 S at 2.28–2.49 Å
Cr ×1 at 0.8695 0.2515 0.2233; neighbours 5 S at 2.34–2.43 Å
Cr ×1 at 0.2914 0.5038 0.0003; neighbours 6 S at 2.33–2.49 Å
Cr ×1 at 0.7087 0.0109 0.4944; neighbours 6 S at 2.36–2.62 Å
Cu ×1 at 0.1482 0.8815 0.7046; neighbours 4 S at 2.29–2.38 Å
Cu ×1 at 0.2407 0.2128 0.5187; neighbours 3 S at 2.23–2.33 Å
Cu ×1 at 0.8456 0.6576 0.2115; neighbours 4 S at 2.28–2.42 Å
Cu ×1 at 0.7716 0.8411 0.9914; neighbours 3 S at 2.22–2.30 Å
S ×1 at 0.1705 0.7489 0.1251; neighbours 1 Cu at 2.42 Å, 1 Cr at 2.47 Å, 2 Zr at 2.52–2.57 Å
S ×1 at 0.3666 0.7226 0.8293; neighbours 1 Cu at 2.35 Å, 2 Cr at 2.47 Å, 2 Zr at 2.63–2.66 Å
S ×1 at 0.8291 0.7731 0.6298; neighbours 1 Cu at 2.29 Å, 1 Cr at 2.46 Å, 2 Zr at 2.49–2.68 Å
S ×1 at 0.6064 0.7751 0.3323; neighbours 1 Cu at 2.34 Å, 1 Cr at 2.46 Å, 2 Zr at 2.51–2.54 Å
S ×1 at 0.5930 0.2403 0.3509; neighbours 2 Cr at 2.34–2.46 Å, 2 Zr at 2.49–2.52 Å
S ×1 at 0.8379 0.2986 0.6357; neighbours 2 Cr at 2.45–2.62 Å, 2 Zr at 2.62–2.78 Å
S ×1 at 0.3764 0.2869 0.8376; neighbours 2 Cr at 2.34–2.49 Å, 2 Zr at 2.54–2.61 Å
S ×1 at 0.1923 0.2363 0.1346; neighbours 2 Cr at 2.41–2.48 Å, 2 Zr at 2.60–2.75 Å
S ×1 at 0.3657 0.9409 0.5379; neighbours 2 Cu at 2.26–2.37 Å, 1 Cr at 2.36 Å, 1 Zr at 2.65 Å
S ×1 at 0.0292 0.4998 0.3482; neighbours 1 Cu at 2.28 Å, 1 Cr at 2.37 Å, 1 Zr at 2.43 Å
S ×1 at 0.6389 0.5553 0.0401; neighbours 2 Cu at 2.25–2.31 Å, 1 Cr at 2.33 Å, 1 Zr at 2.66 Å
S ×1 at 0.9632 0.0084 0.8606; neighbours 2 Cu at 2.22–2.38 Å, 1 Zr at 2.37 Å
S ×1 at 0.9724 0.4452 0.8990; neighbours 2 Cr at 2.28–2.34 Å, 1 Zr at 2.43 Å
S ×1 at 0.6193 0.0596 0.0942; neighbours 1 Cu at 2.30 Å, 1 Cr at 2.43 Å, 2 Zr at 2.58–2.96 Å
S ×1 at 0.0030 0.0648 0.3737; neighbours 1 Cu at 2.33 Å, 2 Cr at 2.34–2.40 Å, 1 Zr at 2.53 Å
S ×1 at 0.3966 0.4887 0.5759; neighbours 1 Cu at 2.23 Å, 1 Cr at 2.31 Å, 2 Zr at 2.58–2.89 Å
Volume 130.3 Å³ per formula unit, formation energy -6.66 eV per formula unit

---

CuCrZrS4
Space group P1 (No. 1), 28 atoms in the conventional cell
Cell: a = 6.517 Å, b = 8.138 Å, c = 9.806 Å, α = 89.70 °, β = 89.43 °, γ = 89.91 °
Zr ×1 at 0.0431 0.2514 0.9236; neighbours 7 S at 2.44–2.72 Å
Zr ×1 at 0.9526 0.7554 0.0645; neighbours 7 S at 2.41–2.74 Å
Zr ×1 at 0.4446 0.7565 0.4337; neighbours 7 S at 2.43–2.78 Å
Zr ×1 at 0.5430 0.2480 0.5612; neighbours 7 S at 2.37–2.72 Å
Cr ×1 at 0.8445 0.7459 0.7397; neighbours 6 S at 2.40–2.48 Å
Cr ×1 at 0.1443 0.2481 0.2499; neighbours 6 S at 2.39–2.47 Å
Cr ×1 at 0.6392 0.2416 0.2387; neighbours 6 S at 2.42–2.52 Å
Cr ×1 at 0.3482 0.7472 0.7519; neighbours 6 S at 2.42–2.50 Å
Cu ×1 at 0.9437 0.2823 0.6360; neighbours 3 S at 2.15–2.23 Å
Cu ×1 at 0.0513 0.7034 0.3544; neighbours 3 S at 2.16–2.23 Å
Cu ×1 at 0.5536 0.5762 0.1758; neighbours 5 S at 2.31–2.71 Å
Cu ×1 at 0.5712 0.4447 0.9471; neighbours 4 S at 2.28–2.82 Å
S ×1 at 0.8997 0.4306 0.1311; neighbours 2 Cr at 2.47–2.51 Å, 2 Cu at 2.58–2.82 Å, 2 Zr at 2.67–2.74 Å
S ×1 at 0.0914 0.5721 0.8621; neighbours 2 Cr at 2.44–2.46 Å, 2 Zr at 2.64–2.69 Å
S ×1 at 0.5971 0.5711 0.6220; neighbours 2 Cr at 2.45–2.50 Å, 2 Zr at 2.58–2.72 Å
S ×1 at 0.3910 0.4294 0.3613; neighbours 1 Cu at 2.41 Å, 2 Cr at 2.45–2.52 Å, 2 Zr at 2.65–2.78 Å
S ×1 at 0.3930 0.0727 0.3637; neighbours 2 Cr at 2.43 Å, 2 Zr at 2.61–2.68 Å
S ×1 at 0.5928 0.9281 0.6340; neighbours 2 Cr at 2.44 Å, 2 Zr at 2.61–2.72 Å
S ×1 at 0.0871 0.9279 0.8591; neighbours 2 Cr at 2.48 Å, 2 Zr at 2.60–2.72 Å
S ×1 at 0.9020 0.0738 0.1258; neighbours 2 Cr at 2.45 Å, 2 Zr at 2.61–2.68 Å
S ×1 at 0.2519 0.2528 0.7086; neighbours 1 Cu at 2.15 Å, 2 Zr at 2.37–2.50 Å
S ×1 at 0.7476 0.7702 0.2877; neighbours 2 Cu at 2.16–2.31 Å, 2 Zr at 2.43–2.56 Å
S ×1 at 0.2730 0.7573 0.1853; neighbours 2 Cu at 2.23–2.35 Å, 2 Zr at 2.41–2.69 Å
S ×1 at 0.7152 0.2484 0.8048; neighbours 2 Cu at 2.23–2.32 Å, 2 Zr at 2.44–2.65 Å
S ×1 at 0.6040 0.7225 0.9287; neighbours 2 Cu at 2.28–2.71 Å, 2 Cr at 2.42 Å, 1 Zr at 2.66 Å
S ×1 at 0.3858 0.2438 0.0600; neighbours 1 Cu at 2.31 Å, 2 Cr at 2.42 Å, 1 Zr at 2.62 Å
S ×1 at 0.8828 0.2323 0.4228; neighbours 1 Cu at 2.17 Å, 2 Cr at 2.39–2.42 Å, 1 Zr at 2.59 Å
S ×1 at 0.1064 0.7662 0.5666; neighbours 1 Cu at 2.18 Å, 2 Cr at 2.40–2.42 Å, 1 Zr at 2.55 Å
Volume 130.0 Å³ per formula unit, formation energy -7.17 eV per formula unit